## Reaction energies between solids at 0 K (calculated, machine-learned potential)

Rb2Se + MgI2 -> 2 RbI + MgSe   -232 ± 17 kJ/mol
Rb2O + BaTe -> Rb2Te + BaO   -163 ± 14 kJ/mol
4 NdN + 3 HfI4 -> 4 NdI3 + Hf3N4   -859 ± 80 kJ/mol
2 Na3N + Ga2Se3 -> 3 Na2Se + 2 GaN   -1165 ± 40 kJ/mol